Crystal structures (computed, ±0.05 eV/atom)

VO2
Space group P1 (No. 1), 102 atoms in the conventional cell
Cell: a = 10.506 Å, b = 10.797 Å, c = 11.148 Å, α = 94.10 °, β = 91.62 °, γ = 98.44 °
V: neighbours 4 to 7 O at 1.63–2.72 Å, 0 to 2 V at 2.64–2.86 Å
O: neighbours 2 to 4 V at 1.63–2.72 Å, 0 to 1 O at 1.45 Å
Volume 36.7 Å³ per formula unit, formation energy -2.277 eV/atom

---

CoH2Cl2O
Space group Pnma (No. 62), 24 atoms in the conventional cell
Cell: a = 8.778 Å, b = 3.520 Å, c = 11.200 Å
Co ×4 at 0.6791 0.7500 0.4814; neighbours 1 O at 2.01 Å, 5 Cl at 2.42–2.48 Å
H ×4 at 0.3128 0.7500 0.2328; neighbours 1 O at 0.97 Å
H ×4 at 0.4461 0.7500 0.1375; neighbours 1 O at 0.97 Å
Cl ×4 at 0.3072 0.2500 0.9089; neighbours 2 Co at 2.42 Å
Cl ×4 at 0.9662 0.7500 0.8745; neighbours 3 Co at 2.47 Å
O ×4 at 0.3367 0.7500 0.1483; neighbours 2 H at 0.97 Å, 1 Co at 2.01 Å
Volume 86.5 Å³ per formula unit, formation energy -1.122 eV/atom

---

BaBi4Ti4O15
Space group P1 (No. 1), 24 atoms in the conventional cell
Cell: a = 3.881 Å, b = 3.967 Å, c = 20.334 Å, α = 95.57 °, β = 95.31 °, γ = 90.75 °
Ba ×1 at 0.9894 0.0218 0.0001; neighbours 12 O at 2.73–3.02 Å
Ti ×1 at 0.3390 0.3187 0.6970; neighbours 6 O at 1.78–2.19 Å
Ti ×1 at 0.6456 0.6423 0.3047; neighbours 6 O at 1.74–2.24 Å
Ti ×1 at 0.4432 0.4496 0.9010; neighbours 6 O at 1.78–2.19 Å
Ti ×1 at 0.5512 0.5506 0.0994; neighbours 6 O at 1.80–2.17 Å
Bi ×1 at 0.1561 0.0259 0.2084; neighbours 8 O at 2.17–2.92 Å
Bi ×1 at 0.9113 0.7928 0.7940; neighbours 7 O at 2.16–2.88 Å
Bi ×1 at 0.3022 0.1156 0.4416; neighbours 5 O at 2.15–2.49 Å
Bi ×1 at 0.8796 0.6645 0.5647; neighbours 5 O at 2.15–2.60 Å
O ×1 at 0.2798 0.3158 0.6089; neighbours 1 Ti at 1.78 Å, 1 Bi at 2.27 Å
O ×1 at 0.6761 0.7108 0.3909; neighbours 1 Ti at 1.74 Å, 1 Bi at 2.40 Å
O ×1 at 0.3829 0.4784 0.8038; neighbours 2 Ti at 1.98–2.19 Å, 2 Bi at 2.23–2.42 Å
O ×1 at 0.5625 0.6617 0.1944; neighbours 2 Ti at 1.94–2.24 Å, 2 Bi at 2.17–2.68 Å
O ×1 at 0.2863 0.6960 0.5005; neighbours 4 Bi at 2.15–2.55 Å
O ×1 at 0.7892 0.1998 0.5014; neighbours 4 Bi at 2.15–2.60 Å
O ×1 at 0.1241 0.6824 0.2859; neighbours 2 Ti at 1.94–2.04 Å, 2 Bi at 2.19–2.92 Å
O ×1 at 0.6036 0.1645 0.2873; neighbours 2 Ti at 1.90–2.14 Å, 2 Bi at 2.28–2.82 Å
O ×1 at 0.8413 0.3872 0.7145; neighbours 2 Ti at 1.96–2.01 Å, 1 Bi at 2.16 Å
O ×1 at 0.3258 0.8719 0.7098; neighbours 2 Ti at 1.82–2.19 Å, 2 Bi at 2.49–2.76 Å
O ×1 at 0.0306 0.6041 0.0994; neighbours 2 Ti at 1.87–2.03 Å, 1 Bi at 2.65 Å, 2 Ba at 2.73–2.91 Å
O ×1 at 0.5275 0.0971 0.0985; neighbours 2 Ti at 1.80–2.17 Å, 2 Ba at 2.75–2.80 Å, 1 Bi at 2.80 Å
O ×1 at 0.9339 0.5114 0.8950; neighbours 2 Ti at 1.93–1.99 Å, 1 Bi at 2.43 Å, 2 Ba at 2.79–3.02 Å
O ×1 at 0.4350 0.0014 0.9007; neighbours 2 Ti at 1.78–2.19 Å, 2 Ba at 2.78–2.81 Å, 1 Bi at 2.88 Å
O ×1 at 0.4838 0.5357 0.9981; neighbours 2 Ti at 1.96–2.05 Å, 4 Ba at 2.73–2.85 Å
Volume 310.2 Å³ per formula unit, formation energy -2.458 eV/atom

---

AuN5S5Cl4
Space group P2_1/m (No. 11), 30 atoms in the conventional cell
Cell: a = 5.172 Å, b = 11.850 Å, c = 10.201 Å, β = 98.90 °
Au ×2 at 0.6568 0.7500 0.2952; neighbours 4 Cl at 2.28 Å
S ×2 at 0.8335 0.7500 0.9659; neighbours 2 N at 1.57 Å
S ×4 at 0.0926 0.9398 0.8329; neighbours 2 N at 1.56–1.57 Å
S ×4 at 0.4419 0.6276 0.6490; neighbours 2 N at 1.57 Å
N ×4 at 0.0758 0.1329 0.0827; neighbours 2 S at 1.57 Å
N ×4 at 0.7489 0.1398 0.2466; neighbours 2 S at 1.56 Å
N ×2 at 0.5225 0.7500 0.6087; neighbours 2 S at 1.58 Å
Cl ×4 at 0.8938 0.6136 0.4173; neighbours 1 Au at 2.28 Å
Cl ×4 at 0.5786 0.1144 0.8296; neighbours 1 Au at 2.28 Å
Volume 308.9 Å³ per formula unit, formation energy 0.327 eV/atom

---

Sc3Co2Si3
Space group Cmcm (No. 63), 32 atoms in the conventional cell
Cell: a = 3.925 Å, b = 9.882 Å, c = 12.806 Å
Sc ×4 at 0.5000 0.1423 0.2500; neighbours 5 Si at 2.70–3.01 Å, 4 Co at 2.98 Å, 8 Sc at 3.26–3.93 Å
Sc ×8 at 0.5000 0.4210 0.1134; neighbours 7 Si at 2.76–3.19 Å, 4 Co at 2.85–2.92 Å, 7 Sc at 3.26–3.93 Å
Co ×8 at 0.0000 0.2142 0.0835; neighbours 4 Si at 2.27–2.46 Å, 6 Sc at 2.85–2.98 Å, 2 Co at 2.99 Å
Si ×4 at 0.5000 0.1625 0.7500; neighbours 2 Co at 2.46 Å, 7 Sc at 2.75–3.01 Å
Si ×8 at 0.0000 0.3874 0.9595; neighbours 3 Co at 2.27–2.33 Å, 1 Si at 2.45 Å, 6 Sc at 2.70–3.19 Å
Volume 124.2 Å³ per formula unit, formation energy -0.846 eV/atom

---

Ta11O2
Space group P1 (No. 1), 26 atoms in the conventional cell
Cell: a = 7.294 Å, b = 7.535 Å, c = 9.737 Å, α = 67.34 °, β = 89.29 °, γ = 62.18 °
Ta ×1 at 0.1044 0.2560 0.7461; neighbours 2 O at 2.11 Å, 13 Ta at 2.81–3.37 Å
Ta ×1 at 0.4601 0.7535 0.3669; neighbours 14 Ta at 2.78–3.89 Å
Ta ×1 at 0.1688 0.6917 0.5914; neighbours 2 O at 2.24–2.28 Å, 12 Ta at 2.82–3.53 Å
Ta ×1 at 0.1378 0.6998 0.2135; neighbours 1 O at 2.13 Å, 11 Ta at 2.79–3.44 Å
Ta ×1 at 0.5655 0.4208 0.2317; neighbours 14 Ta at 2.79–3.67 Å
Ta ×1 at 0.6426 0.5634 0.6785; neighbours 1 O at 2.24 Å, 12 Ta at 2.70–3.36 Å
Ta ×1 at 0.7803 0.3973 0.9811; neighbours 1 O at 2.10 Å, 13 Ta at 2.70–3.82 Å
Ta ×1 at 0.9405 0.4862 0.4183; neighbours 1 O at 2.18 Å, 14 Ta at 2.78–3.62 Å
Ta ×1 at 0.8649 0.1252 0.6029; neighbours 14 Ta at 2.80–3.89 Å
Ta ×1 at 0.2671 0.2745 0.2260; neighbours 15 Ta at 2.83–4.12 Å
Ta ×1 at 0.4166 0.3544 0.9031; neighbours 2 O at 2.07–2.13 Å, 12 Ta at 2.73–3.67 Å
Ta ×1 at 0.6886 0.0138 0.1871; neighbours 2 O at 2.19–2.27 Å, 12 Ta at 2.70–3.26 Å
Ta ×1 at 0.7745 0.6582 0.1116; neighbours 1 O at 2.11 Å, 13 Ta at 2.71–3.74 Å
Ta ×1 at 0.2822 0.0175 0.0583; neighbours 2 O at 2.25 Å, 13 Ta at 2.78–3.59 Å
Ta ×1 at 0.9976 0.6363 0.8741; neighbours 10 Ta at 2.73–3.32 Å, 1 O at 2.91 Å
Ta ×1 at 0.2828 0.0165 0.5474; neighbours 12 Ta at 2.80–3.02 Å
Ta ×1 at 0.2986 0.7762 0.8717; neighbours 15 Ta at 2.76–4.12 Å
Ta ×1 at 0.5709 0.9475 0.7820; neighbours 2 O at 2.16–2.25 Å, 13 Ta at 2.76–3.44 Å
Ta ×1 at 0.3987 0.3470 0.4954; neighbours 1 O at 2.06 Å, 11 Ta at 2.80–3.31 Å
Ta ×1 at 0.8753 0.0340 0.9106; neighbours 2 O at 2.17–2.34 Å, 12 Ta at 2.80–3.28 Å
Ta ×1 at 0.9935 0.0996 0.3134; neighbours 1 O at 2.14 Å, 13 Ta at 2.79–3.40 Å
Ta ×1 at 0.6936 0.9351 0.4826; neighbours 1 O at 2.10 Å, 12 Ta at 2.70–3.32 Å
O ×1 at 0.9691 0.0533 0.1125; neighbours 6 Ta at 2.10–2.27 Å
O ×1 at 0.3621 0.3139 0.7123; neighbours 5 Ta at 2.06–2.28 Å
O ×1 at 0.5811 0.0034 0.9830; neighbours 6 Ta at 2.11–2.34 Å
O ×1 at 0.9186 0.5966 0.5979; neighbours 6 Ta at 2.10–2.91 Å
Volume 213.7 Å³ per formula unit, formation energy -0.501 eV/atom